Mg2XAg in Fm-3m (No. 225): X = Ir, Pt, Au and Hg (computed, from a machine-learned potential, ±5 kJ/mol per atom)

compound  a (Å)  volume per formula unit (Å³)  X–Mg distance (Å)  formation energy (kJ/mol)
Mg2IrAg   6.330  63.4                          2.74               -86
Mg2PtAg   6.391  65.3                          2.77               -200
Mg2AuAg   6.518  69.2                          2.82               -152
Mg2HgAg   6.685  74.7                          2.89               -99


LiMg2Q in Fm-3m (No. 225): Q = Cu, Ag and Au (±1.2 kcal/mol per atom)

compound  a (Å)  Q–Mg distance (Å)  formation energy (kcal/mol)
LiMg2Cu   6.452  2.79               -7
LiMg2Ag   6.624  2.87               -16
LiMg2Au   6.501  2.82               -40


Mg6TCr in Amm2 (No. 38): T = Y, Nb, Mo and Cd (±0.05 eV per atom)

{"compound": "Mg6YCr", "a (Å)": "5.093", "b (Å)": "6.328", "c (Å)": "11.479", "T–Mg distance (Å)": "3.16", "formation energy from the elements (eV per formula unit)": "1.08"}
{"compound": "Mg6NbCr", "a (Å)": "4.919", "b (Å)": "6.002", "c (Å)": "10.939", "T–Mg distance (Å)": "2.96", "formation energy from the elements (eV per formula unit)": "2.29"}
{"compound": "Mg6MoCr", "a (Å)": "4.886", "b (Å)": "5.914", "c (Å)": "10.783", "T–Mg distance (Å)": "2.91", "formation energy from the elements (eV per formula unit)": "2.70"}
{"compound": "Mg6CdCr", "a (Å)": "4.968", "b (Å)": "6.236", "c (Å)": "10.814", "T–Mg distance (Å)": "3.06", "formation energy from the elements (eV per formula unit)": "0.77"}